# MgCu2Mn3O8 polymorphs (computed, ±9 kJ/mol)

1) P1, 142.1 Å³ per formula unit, relative energy 100.7 kJ/mol
   Mg: 6 O at 2.01–2.11 Å
   Mn: 6 O at 1.83–2.30 Å, 0 to 1 Mn at 2.76 Å
   Cu: 5 O at 1.90–2.28 Å
   O: 2 to 3 Mn at 1.83–2.30 Å, 0 to 1 Mg at 2.01–2.11 Å, 0 to 2 Cu at 1.90–2.28 Å

2) P4_332, 140.5 Å³ per formula unit, relative energy 0.0 kJ/mol
   Mg: 6 O at 2.07 Å
   Mn: 6 O at 1.90–1.95 Å
   Cu: 4 O at 1.98–2.01 Å
   O: 2 to 3 Mn at 1.90–1.95 Å, 1 Cu at 1.98–2.01 Å, 0 to 1 Mg at 2.07 Å

3) C2/m, 148.7 Å³ per formula unit, relative energy 107.3 kJ/mol
   Mg: 6 O at 2.04–2.12 Å
   Mn: 6 O at 1.90–2.15 Å
   Cu: 6 O at 1.98–2.43 Å
   O: 2 to 3 Mn at 1.90–2.15 Å, 1 to 2 Cu at 1.98–2.43 Å, 0 to 1 Mg at 2.04–2.12 Å


# Mg6CuMnO8 polymorphs (±10 kJ/mol)

1) P4/mmm, 150.4 Å³ per formula unit, energy above the lowest 0.0 kJ/mol; a = 4.231 Å, c = 8.399 Å
   Mg: 6 O at 2.06–2.14 Å
   Mn: 6 O at 2.12 Å
   Cu: 6 O at 2.07–2.12 Å
   O: 0 to 2 Cu at 2.07–2.12 Å, 4 to 6 Mg at 2.06–2.14 Å, 0 to 2 Mn at 2.12 Å
2) P4/mmm, 150.3 Å³ per formula unit, energy above the lowest 2.6 kJ/mol; a = 4.189 Å, c = 8.565 Å
   Mg: 6 O at 2.07–2.17 Å
   Mn: 6 O at 2.09–2.18 Å
   Cu: 6 O at 2.09–2.21 Å
   O: 2 to 6 Mg at 2.07–2.17 Å, 0 to 2 Mn at 2.09–2.18 Å, 0 to 2 Cu at 2.09–2.21 Å